Crystal structure (computed, ±0.7 kcal/mol per atom)

### PCl3O
Space group Pnma (No. 62), 20 atoms in the conventional cell
Cell: a = 9.005 Å, b = 9.184 Å, c = 5.686 Å
P ×4 at 0.6843 0.7500 0.6376
Cl ×8 at 0.8511 0.0787 0.3421
Cl ×4 at 0.5159 0.7500 0.4133
O ×4 at 0.8294 0.7500 0.5245
Volume 117.6 Å³ per formula unit, formation energy -145 kcal/mol


Crystal structures (±0.05 eV/atom)

### C6H20B2Cl5N3
Space group P3_121 (No. 152), 216 atoms in the conventional cell
Cell: a = 9.714 Å, c = 30.311 Å
B ×6 at 0.6353 0.2300 0.0625; neighbours 1 N at 1.55 Å, 1 B at 1.74 Å, 2 Cl at 1.88 Å
B ×6 at 0.5455 0.2579 0.1086; neighbours 1 N at 1.55 Å, 1 B at 1.74 Å, 2 Cl at 1.88–1.90 Å
H ×6 at 0.7910 0.6757 0.0611; neighbours 1 N at 1.03 Å
H ×6 at 0.9017 0.6768 0.1048; neighbours 1 N at 1.03 Å
H ×6 at 0.3739 0.2472 0.9896; neighbours 1 C at 1.09 Å
H ×6 at 0.3350 0.1527 0.0427; neighbours 1 C at 1.08 Å
H ×6 at 0.3531 0.0562 0.9947; neighbours 1 C at 1.10 Å
H ×6 at 0.5882 0.2425 0.9498; neighbours 1 C at 1.09 Å
H ×6 at 0.7705 0.3170 0.9805; neighbours 1 C at 1.08 Å
H ×6 at 0.6766 0.4329 0.9760; neighbours 1 C at 1.10 Å
H ×6 at 0.7214 0.1644 0.1913; neighbours 1 C at 1.09 Å
H ×6 at 0.8645 0.3400 0.1635; neighbours 1 C at 1.10 Å
H ×6 at 0.7508 0.1601 0.1330; neighbours 1 C at 1.08 Å
H ×6 at 0.5724 0.2654 0.2189; neighbours 1 C at 1.09 Å
H ×6 at 0.5029 0.3683 0.1848; neighbours 1 C at 1.08 Å
H ×6 at 0.7078 0.4599 0.1989; neighbours 1 C at 1.10 Å
H ×6 at 0.0230 0.8796 0.0259; neighbours 1 C at 1.09 Å
H ×6 at 0.0236 0.6996 0.0332; neighbours 1 C at 1.08 Å
H ×6 at 0.1378 0.8632 0.0697; neighbours 1 C at 1.09 Å
H ×6 at 0.9883 0.9520 0.1175; neighbours 1 C at 1.09 Å
H ×6 at 0.7798 0.8237 0.1236; neighbours 1 C at 1.09 Å
H ×6 at 0.8552 0.9380 0.0744; neighbours 1 C at 1.09 Å
C ×6 at 0.3953 0.1705 0.0113; neighbours 3 H at 1.08 Å, 1 N at 1.44 Å
C ×6 at 0.6562 0.3109 0.9784; neighbours 3 H at 1.08–1.10 Å, 1 N at 1.44 Å
C ×6 at 0.7490 0.2308 0.1604; neighbours 3 H at 1.08 Å, 1 N at 1.44 Å
C ×6 at 0.6003 0.3470 0.1913; neighbours 3 H at 1.08 Å, 1 N at 1.44 Å
C ×6 at 0.0300 0.8010 0.0501; neighbours 3 H at 1.08 Å, 1 N at 1.48 Å
C ×6 at 0.8779 0.8743 0.1003; neighbours 3 H at 1.09 Å, 1 N at 1.48 Å
N ×6 at 0.5645 0.2420 0.0177; neighbours 2 C at 1.44 Å, 1 B at 1.55 Å
N ×6 at 0.6340 0.2807 0.1530; neighbours 2 C at 1.44 Å, 1 B at 1.55 Å
N ×6 at 0.8916 0.7437 0.0798; neighbours 2 H at 1.03 Å, 2 C at 1.48 Å
Cl ×6 at 0.6129 0.0255 0.0581; neighbours 1 B at 1.89 Å
Cl ×6 at 0.8530 0.3822 0.0623; neighbours 1 B at 1.88 Å
Cl ×6 at 0.3441 0.0829 0.1236; neighbours 1 B at 1.90 Å
Cl ×6 at 0.5229 0.4368 0.0997; neighbours 1 B at 1.88 Å
Cl ×3 at 0.6723 0.6723 0.0000
Cl ×3 at 0.0000 0.6542 0.1667
Volume 412.9 Å³ per formula unit, formation energy -0.314 eV/atom

---

### Sr2CaMnO6
Space group Fm-3m (No. 225), 40 atoms in the conventional cell
Cell: a = 8.049 Å
Sr ×8 at 0.2500 0.7500 0.7500; neighbours 12 O at 2.85 Å
Ca ×4 at 0.5000 0.0000 0.5000; neighbours 6 O at 2.19 Å
Mn ×4 at 0.5000 0.0000 0.0000; neighbours 6 O at 1.83 Å
O ×24 at 0.7724 0.5000 0.0000; neighbours 1 Mn at 1.83 Å, 1 Ca at 2.19 Å, 4 Sr at 2.85 Å
Volume 130.4 Å³ per formula unit, formation energy -2.368 eV/atom
Same arrangement of atoms: Rb2CuSbBr6, Cs2HgSbCl6, HfTiSn2O6, Cs2NaScF6

---

### W2HO6
Space group Cm (No. 8), 18 atoms in the conventional cell
Cell: a = 9.331 Å, b = 5.394 Å, c = 5.432 Å, β = 125.02 °
H ×2 at 0.5029 0.0000 0.5085
W ×2 at 0.2644 0.0000 0.7947; neighbours 6 O at 1.78–2.08 Å
W ×2 at 0.2649 0.5000 0.2946; neighbours 6 O at 1.78–2.07 Å
O ×2 at 0.4962 0.5000 0.4804; neighbours 2 W at 1.78–2.07 Å
O ×4 at 0.2456 0.2481 0.4854; neighbours 2 W at 1.78–2.08 Å
O ×4 at 0.2429 0.2515 0.9830; neighbours 2 W at 1.78–2.07 Å
O ×2 at 0.4960 0.0000 0.9859; neighbours 2 W at 1.78–2.07 Å
Volume 112.0 Å³ per formula unit, formation energy -1.675 eV/atom

---

### MgCrV3O10
Space group C2 (No. 5), 30 atoms in the conventional cell
Cell: a = 9.229 Å, b = 9.230 Å, c = 4.738 Å, β = 94.82 °
Mg ×2 at 0.0000 0.5000 0.0000; neighbours 6 O at 2.04–2.11 Å
V ×4 at 0.2401 0.5033 0.5955; neighbours 5 O at 1.62–1.98 Å
V ×2 at 0.0000 0.7545 0.5000; neighbours 4 O at 1.68–1.75 Å
Cr ×2 at 0.0000 0.2498 0.5000; neighbours 4 O at 1.69–1.74 Å
O ×4 at 0.1141 0.1464 0.3264; neighbours 1 Cr at 1.69 Å, 1 V at 1.90 Å
O ×4 at 0.1976 0.5028 0.2572; neighbours 1 V at 1.62 Å, 1 Mg at 2.11 Å
O ×4 at 0.0992 0.3642 0.7351; neighbours 1 Cr at 1.74 Å, 1 V at 1.98 Å, 1 Mg at 2.04 Å
O ×4 at 0.0991 0.6401 0.7399; neighbours 2 V at 1.75–1.98 Å, 1 Mg at 2.05 Å
O ×4 at 0.1139 0.8561 0.3255; neighbours 2 V at 1.68–1.93 Å
Volume 201.1 Å³ per formula unit, formation energy -2.336 eV/atom

---

### Zr2Ir6B
Space group P4/mmm (No. 123), 9 atoms in the conventional cell
Cell: a = 4.061 Å, c = 7.935 Å
Zr ×2 at 0.0000 0.0000 0.7380; neighbours 12 Ir at 2.77–2.91 Å, 6 Zr at 3.78–4.16 Å
B ×1 at 0.5000 0.5000 0.0000; neighbours 6 Ir at 2.03–2.07 Å
Ir ×2 at 0.0000 0.5000 0.0000; neighbours 2 B at 2.03 Å, 8 Ir at 2.87–2.90 Å, 4 Zr at 2.91 Å
Ir ×2 at 0.0000 0.5000 0.5000; neighbours 4 Zr at 2.77 Å, 8 Ir at 2.78–2.87 Å
Ir ×2 at 0.5000 0.5000 0.7388; neighbours 1 B at 2.07 Å, 8 Ir at 2.78–2.90 Å, 4 Zr at 2.87 Å
Volume 130.8 Å³ per formula unit, formation energy -0.719 eV/atom
Same arrangement of atoms: Hf2Ir6B, Eu2Pd6B, Ce2Pd6B

---

### CdSn3F6
Space group P1 (No. 1), 10 atoms in the conventional cell
Cell: a = 4.707 Å, b = 5.910 Å, c = 7.199 Å, α = 105.35 °, β = 90.44 °, γ = 98.01 °
Cd ×1 at 0.0806 0.0098 0.7599; neighbours 4 F at 2.24–2.42 Å, 1 Sn at 2.75 Å
Sn ×1 at 0.7774 0.4314 0.5048; neighbours 2 F at 2.06–2.09 Å
Sn ×1 at 0.7832 0.1596 0.0858; neighbours 3 F at 2.17–2.33 Å, 1 Cd at 2.75 Å
Sn ×1 at 0.3027 0.6454 0.0922; neighbours 5 F at 2.03–2.82 Å
F ×1 at 0.4952 0.2891 0.9136; neighbours 2 Sn at 2.17–2.45 Å, 1 Cd at 2.42 Å
F ×1 at 0.3001 0.7090 0.8286; neighbours 1 Sn at 2.03 Å, 1 Cd at 2.33 Å
F ×1 at 0.0776 0.7209 0.4867; neighbours 1 Sn at 2.09 Å, 1 Cd at 2.24 Å
F ×1 at 0.0879 0.2348 0.5506; neighbours 1 Sn at 2.06 Å, 1 Cd at 2.26 Å
F ×1 at 0.7473 0.7757 0.1184; neighbours 3 Sn at 2.12–2.82 Å
F ×1 at 0.3481 0.0243 0.1595; neighbours 2 Sn at 2.14–2.21 Å
Volume 191.0 Å³ per formula unit, formation energy -1.943 eV/atom